Crystal structures (calculated, from a machine-learned potential, ±0.05 eV/atom)

Mg6BiSb
Space group Amm2 (No. 38), 16 atoms in the conventional cell
Cell: a = 5.258 Å, b = 6.063 Å, c = 12.235 Å
Mg ×4 at 0.5000 0.7563 0.0909
Mg ×2 at 0.5000 0.0000 0.3191
Mg ×4 at 0.0000 0.2478 0.4055
Mg ×2 at 0.0000 0.0000 0.1811
Bi ×2 at 0.0000 0.5000 0.1265
Sb ×2 at 0.5000 0.5000 0.3805
Volume 195.0 Å³ per formula unit, formation energy -0.125 eV/atom

---

BeO
Space group P1 (No. 1), 100 atoms in the conventional cell
Cell: a = 9.055 Å, b = 9.221 Å, c = 9.431 Å, α = 97.08 °, β = 90.42 °, γ = 91.85 °
Be: neighbours 3 to 4 O at 1.48–1.87 Å
O: neighbours 3 to 4 Be at 1.48–1.87 Å
Volume 15.6 Å³ per formula unit, formation energy -2.873 eV/atom

---

Na6Ga4Nb4Si7S5O48
Space group P1 (No. 1), 222 atoms in the conventional cell
Cell: a = 8.663 Å, b = 15.093 Å, c = 21.891 Å, α = 89.70 °, β = 89.59 °, γ = 89.95 °
Na: neighbours 6 to 8 O at 2.25–3.03 Å
Nb: neighbours 6 O at 1.81–2.24 Å
Ga: neighbours 4 to 6 O at 1.75–2.34 Å
Si: neighbours 4 O at 1.56–1.70 Å
S: neighbours 4 O at 1.43–1.51 Å
O: neighbours 0 to 1 S at 1.43–1.51 Å, 0 to 1 Nb at 1.81–2.24 Å, 0 to 1 Si at 1.56–1.70 Å, 0 to 2 Na at 2.25–3.03 Å, 0 to 1 Ga at 1.75–2.34 Å
Volume 954.1 Å³ per formula unit, formation energy -2.413 eV/atom

---

BaCaI4
Space group P2_1/c (No. 14), 48 atoms in the conventional cell
Cell: a = 11.275 Å, b = 10.175 Å, c = 20.192 Å, β = 118.66 °
Ba ×4 at 0.7764 0.9572 0.1429
Ba ×4 at 0.3275 0.7184 0.1319
Ca ×4 at 0.7186 0.4514 0.0948
Ca ×4 at 0.1576 0.1700 0.0842
I ×4 at 0.2082 0.4334 0.0280
I ×4 at 0.8844 0.2356 0.0753
I ×4 at 0.5271 0.6874 0.0454
I ×4 at 0.0371 0.8876 0.0933
I ×4 at 0.3761 0.0237 0.0641
I ×4 at 0.9390 0.6168 0.2123
I ×4 at 0.6738 0.2566 0.1979
I ×4 at 0.3390 0.3164 0.2390
Volume 254.1 Å³ per formula unit, formation energy -1.898 eV/atom

---

LaOsN3
Space group Pm-3m (No. 221), 5 atoms in the conventional cell
Cell: a = 3.917 Å
La ×1 at 0.5000 0.5000 0.5000
Os ×1 at 0.0000 0.0000 0.0000
N ×3 at 0.5000 0.0000 0.0000
Volume 60.1 Å³ per formula unit, formation energy -0.300 eV/atom

---

LiMnB2O5
Space group P2_1/c (No. 14), 72 atoms in the conventional cell
Cell: a = 11.592 Å, b = 11.145 Å, c = 5.361 Å, β = 100.83 °
Li ×4 at 0.5799 0.3618 0.1533
Li ×4 at 0.9287 0.8952 0.3773
Mn ×4 at 0.7315 0.6234 0.2202
Mn ×4 at 0.7635 0.1246 0.2472
B ×4 at 0.5010 0.6328 0.3482
B ×4 at 0.6667 0.8832 0.1853
B ×4 at 0.8342 0.3710 0.2905
B ×4 at 0.0047 0.6102 0.3460
O ×4 at 0.5664 0.6137 0.1669
O ×4 at 0.5458 0.8893 0.1066
O ×4 at 0.6078 0.1790 0.2188
O ×4 at 0.7206 0.9485 0.3885
O ×4 at 0.7500 0.4302 0.3950
O ×4 at 0.7321 0.8138 0.0528
O ×4 at 0.7999 0.3028 0.0800
O ×4 at 0.8942 0.6354 0.2351
O ×4 at 0.9546 0.3747 0.3928
O ×4 at 0.9206 0.0722 0.3074
Volume 85.0 Å³ per formula unit, formation energy -2.447 eV/atom

---

Sm3YS4
Space group C2/m (No. 12), 16 atoms in the conventional cell
Cell: a = 13.278 Å, b = 3.992 Å, c = 6.931 Å, β = 100.14 °
Sm ×4 at 0.7470 0.5000 0.7491
Sm ×2 at 0.0000 0.5000 0.5000
Y ×2 at 0.5000 0.5000 0.0000
S ×4 at 0.6196 0.0000 0.8811
S ×4 at 0.8772 0.0000 0.6341
Volume 180.8 Å³ per formula unit, formation energy -2.383 eV/atom

---

LaCo2As2
Space group I4/mmm (No. 139), 10 atoms in the conventional cell
Cell: a = 4.071 Å, c = 10.251 Å
La ×2 at 0.5000 0.5000 0.5000
Co ×4 at 0.0000 0.5000 0.2500
As ×4 at 0.0000 0.0000 0.3646
Volume 85.0 Å³ per formula unit, formation energy -0.850 eV/atom